## Relaxed crystal structure (computed, machine-learned potential, ±3 kJ/mol per atom)

Li2CrP2O7
Space group P2_1/c (No. 14), 48 atoms in the conventional cell
Cell: a = 8.272 Å, b = 5.071 Å, c = 14.241 Å, β = 117.40 °
Li ×4 at 0.4912 0.6824 0.4262; neighbours 4 O at 1.82–1.97 Å
Li ×4 at 0.9282 0.1634 0.3002; neighbours 4 O at 2.00–2.20 Å
Cr ×4 at 0.2279 0.7888 0.4911; neighbours 5 O at 2.00–2.28 Å
P ×4 at 0.8005 0.6789 0.3789; neighbours 4 O at 1.51–1.61 Å
P ×4 at 0.3124 0.1954 0.3455; neighbours 4 O at 1.50–1.59 Å
O ×4 at 0.7069 0.7997 0.4375; neighbours 1 P at 1.51 Å, 1 Li at 1.82 Å, 1 Cr at 2.28 Å
O ×4 at 0.8352 0.3848 0.3988; neighbours 1 P at 1.52 Å, 1 Cr at 2.06 Å, 1 Li at 2.20 Å
O ×4 at 0.4929 0.3030 0.4317; neighbours 1 P at 1.53 Å, 2 Li at 1.93–1.97 Å, 1 Cr at 2.10 Å
O ×4 at 0.1521 0.3666 0.3260; neighbours 1 P at 1.50 Å, 2 Li at 2.00–2.20 Å
O ×4 at 0.6539 0.7041 0.2560; neighbours 2 P at 1.59–1.61 Å
O ×4 at 0.2842 0.9075 0.3661; neighbours 1 P at 1.53 Å, 1 Li at 1.90 Å, 1 Cr at 2.12 Å
O ×4 at 0.9639 0.8379 0.3911; neighbours 1 P at 1.51 Å, 1 Cr at 2.00 Å, 1 Li at 2.03 Å
Volume 132.6 Å³ per formula unit, formation energy -2907 kJ/mol

* * *

## Relaxed crystal structure (±0.7 kcal/mol per atom)

Li3Cr2P3O12
Space group P-1 (No. 2), 40 atoms in the conventional cell
Cell: a = 8.383 Å, b = 8.393 Å, c = 8.413 Å, α = 118.95 °, β = 90.50 °, γ = 119.42 °
Li ×2 at 0.7025 0.6176 0.6927; neighbours 4 O at 1.99–2.20 Å
Li ×2 at 0.8039 0.3655 0.0485; neighbours 4 O at 1.92–2.15 Å
Li ×2 at 0.2593 0.9921 0.3795; neighbours 5 O at 2.03–2.22 Å
Cr ×2 at 0.8658 0.7857 0.1408; neighbours 6 O at 1.92–1.99 Å
Cr ×2 at 0.3576 0.7892 0.6381; neighbours 6 O at 1.94–2.01 Å
P ×2 at 0.2570 0.0113 0.0502; neighbours 4 O at 1.52–1.56 Å
P ×2 at 0.9602 0.7244 0.4760; neighbours 4 O at 1.53 Å
P ×2 at 0.4523 0.7158 0.2393; neighbours 4 O at 1.49–1.55 Å
O ×2 at 0.8279 0.1998 0.4909; neighbours 1 P at 1.53 Å, 1 Cr at 1.95 Å, 1 Li at 2.21 Å
O ×2 at 0.1157 0.3516 0.7310; neighbours 1 P at 1.53 Å, 1 Li at 1.92 Å, 1 Cr at 1.97 Å
O ×2 at 0.8858 0.1587 0.9072; neighbours 1 P at 1.56 Å, 1 Cr at 1.99 Å, 2 Li at 2.02–2.09 Å
O ×2 at 0.2566 0.5140 0.0864; neighbours 1 P at 1.53 Å, 1 Cr at 1.95 Å, 1 Li at 2.04 Å
O ×2 at 0.9497 0.9180 0.6206; neighbours 1 P at 1.53 Å, 1 Cr at 1.98 Å, 1 Li at 2.22 Å
O ×2 at 0.4633 0.7090 0.4196; neighbours 1 P at 1.55 Å, 1 Cr at 2.01 Å, 2 Li at 2.02–2.16 Å
O ×2 at 0.6232 0.7280 0.1797; neighbours 1 P at 1.49 Å, 1 Cr at 1.92 Å
O ×2 at 0.7081 0.1303 0.1242; neighbours 1 P at 1.52 Å, 1 Cr at 1.96 Å, 1 Li at 2.15 Å
O ×2 at 0.5556 0.0902 0.7233; neighbours 1 P at 1.54 Å, 1 Cr at 1.94 Å, 1 Li at 2.03 Å
O ×2 at 0.8308 0.5356 0.4992; neighbours 1 P at 1.53 Å, 1 Cr at 1.99 Å, 1 Li at 1.99 Å
O ×2 at 0.1790 0.1299 0.0251; neighbours 1 P at 1.52 Å, 1 Cr at 1.95 Å, 1 Li at 2.03 Å
O ×2 at 0.5649 0.7991 0.7669; neighbours 1 P at 1.54 Å, 1 Cr at 1.98 Å, 1 Li at 2.20 Å
Volume 213.4 Å³ per formula unit, formation energy -1182 kcal/mol